Relaxed crystal structure (computed, from a machine-learned potential, ±0.03 eV/atom)

### TcF4
Space group Pbca (No. 61), 40 atoms in the conventional cell
Cell: a = 5.377 Å, b = 9.254 Å, c = 11.161 Å
Tc ×8 at 0.5936 0.6293 0.1733; neighbours 6 F at 1.83–2.07 Å
F ×8 at 0.4068 0.7401 0.3068; neighbours 2 Tc at 1.98–2.07 Å
F ×8 at 0.2828 0.5176 0.1947; neighbours 2 Tc at 1.98–2.07 Å
F ×8 at 0.4433 0.7495 0.0656; neighbours 1 Tc at 1.83 Å
F ×8 at 0.7386 0.5085 0.0643; neighbours 1 Tc at 1.83 Å
Volume 69.4 Å³ per formula unit, formation energy -2.034 eV/atom